## Solid-state reactions, energies at 0 K (computed)

BaI2 + ZnF2 ⟶ BaF2 + ZnI2
Formation energies (kcal/mol): BaI2 -145.8; ZnF2 -184.6; BaF2 -290.1; ZnI2 -51.9.
ΔE = 1×(-290.1) + 1×(-51.9) − 1×(-145.8) − 1×(-184.6) ≈ -12 ± 1 kcal/mol

YBr3 + GdN ⟶ YN + GdBr3
Formation energies (kcal/mol): YBr3 -199; GdN -81; YN -89; GdBr3 -194.
ΔE = 1×(-89) + 1×(-194) − 1×(-199) − 1×(-81) = -3 ± 5 kcal/mol

---

3 K2Te + 2 ScF3 ⟶ 6 KF + Sc2Te3
Formation energies (eV): K2Te -3.5568; ScF3 -17.1288; KF -5.8877; Sc2Te3 -7.1563.
ΔE = 6×(-5.8877) + 1×(-7.1563) − 3×(-3.5568) − 2×(-17.1288) ≈ 2.45 ± 0.5 eV

2 Cs2S + ZrCl4 ⟶ 4 CsCl + ZrS2
Formation energies (eV): Cs2S -3.743; ZrCl4 -10.244; CsCl -4.601; ZrS2 -5.228.
ΔE = 4×(-4.601) + 1×(-5.228) − 2×(-3.743) − 1×(-10.244) ≈ -5.90 ± 0.3 eV

Na2Se + 2 CsCl ⟶ 2 NaCl + Cs2Se
Formation energies (eV): Na2Se -3.80496; CsCl -4.60090; NaCl -4.27824; Cs2Se -3.87555.
ΔE = 2×(-4.27824) + 1×(-3.87555) − 1×(-3.80496) − 2×(-4.60090) ≈ 0.57 ± 0.2 eV

2 K2S + HfF4 ⟶ 4 KF + HfS2
Formation energies (eV): K2S -3.761; HfF4 -20.118; KF -5.888; HfS2 -5.339.
ΔE = 4×(-5.888) + 1×(-5.339) − 2×(-3.761) − 1×(-20.118) ≈ -1.25 ± 0.3 eV

Rb2Se + ZnI2 ⟶ 2 RbI + ZnSe
Formation energies (eV): Rb2Se -3.748; ZnI2 -2.251; RbI -3.456; ZnSe -1.846.
ΔE = 2×(-3.456) + 1×(-1.846) − 1×(-3.748) − 1×(-2.251) ≈ -2.76 ± 0.18 eV

3 BaO + 2 ScI3 ⟶ 3 BaI2 + Sc2O3
Formation energies (eV): BaO -5.729; ScI3 -5.196; BaI2 -6.325; Sc2O3 -19.925.
ΔE = 3×(-6.325) + 1×(-19.925) − 3×(-5.729) − 2×(-5.196) ≈ -11.32 ± 0.2 eV

BeF2 + SrO ⟶ BeO + SrF2
Formation energies (eV): BeF2 -10.73; SrO -6.15; BeO -6.33; SrF2 -12.77.
ΔE = 1×(-6.33) + 1×(-12.77) − 1×(-10.73) − 1×(-6.15) = -2.22 ± 0.08 eV

Sc2Se3 + 2 LaBr3 ⟶ 2 ScBr3 + La2Se3
Formation energies (eV): Sc2Se3 -9.849; LaBr3 -9.172; ScBr3 -7.370; La2Se3 -11.515.
ΔE = 2×(-7.370) + 1×(-11.515) − 1×(-9.849) − 2×(-9.172) ≈ 1.94 ± 0.4 eV

BeI2 + MgSe ⟶ BeSe + MgI2
Formation energies (eV): BeI2 -2.177; MgSe -3.044; BeSe -2.106; MgI2 -3.808.
ΔE = 1×(-2.106) + 1×(-3.808) − 1×(-2.177) − 1×(-3.044) ≈ -0.69 ± 0.15 eV

3 MgO + Ga2Se3 ⟶ 3 MgSe + Ga2O3
Formation energies (eV): MgO -6.257; Ga2Se3 -3.712; MgSe -3.044; Ga2O3 -11.388.
ΔE = 3×(-3.044) + 1×(-11.388) − 3×(-6.257) − 1×(-3.712) ≈ 1.96 ± 0.3 eV

---

K2O + BeF2 → 2 KF + BeO
Formation energies (eV): K2O -3.63; BeF2 -10.73; KF -5.89; BeO -6.33.
ΔE = 2×(-5.89) + 1×(-6.33) − 1×(-3.63) − 1×(-10.73) = -3.75 ± 0.1 eV

K2Se + ZnBr2 → 2 KBr + ZnSe
Formation energies (eV): K2Se -3.842; ZnBr2 -3.321; KBr -4.010; ZnSe -1.846.
ΔE = 2×(-4.010) + 1×(-1.846) − 1×(-3.842) − 1×(-3.321) ≈ -2.70 ± 0.18 eV

Sr3N2 + Lu2Se3 → 3 SrSe + 2 LuN
Formation energies (eV): Sr3N2 -2.96; Lu2Se3 -10.60; SrSe -4.76; LuN -4.01.
ΔE = 3×(-4.76) + 2×(-4.01) − 1×(-2.96) − 1×(-10.60) = -8.74 ± 0.3 eV

Li2Te + SrO → Li2O + SrTe
Formation energies (eV): Li2Te -3.60; SrO -6.15; Li2O -6.23; SrTe -4.04.
ΔE = 1×(-6.23) + 1×(-4.04) − 1×(-3.60) − 1×(-6.15) = -0.52 ± 0.15 eV

2 RbCl + CaI2 → 2 RbI + CaCl2
Formation energies (eV): RbCl -4.52; CaI2 -5.57; RbI -3.46; CaCl2 -8.30.
ΔE = 2×(-3.46) + 1×(-8.30) − 2×(-4.52) − 1×(-5.57) = -0.61 ± 0.05 eV

3 BeI2 + 2 ScBr3 → 3 BeBr2 + 2 ScI3
Formation energies (eV): BeI2 -2.177; ScBr3 -7.370; BeBr2 -3.672; ScI3 -5.196.
ΔE = 3×(-3.672) + 2×(-5.196) − 3×(-2.177) − 2×(-7.370) ≈ -0.14 ± 0.12 eV

Sr3N2 + Ga2S3 → 3 SrS + 2 GaN
Formation energies (eV): Sr3N2 -2.96; Ga2S3 -4.34; SrS -4.97; GaN -1.37.
ΔE = 3×(-4.97) + 2×(-1.37) − 1×(-2.96) − 1×(-4.34) = -10.35 ± 0.3 eV

Rb2Se + SrI2 → 2 RbI + SrSe
Formation energies (eV): Rb2Se -3.748; SrI2 -5.885; RbI -3.456; SrSe -4.762.
ΔE = 2×(-3.456) + 1×(-4.762) − 1×(-3.748) − 1×(-5.885) ≈ -2.04 ± 0.18 eV

Mg3N2 + Lu2Te3 → 3 MgTe + 2 LuN
Formation energies (eV): Mg3N2 -4.535; Lu2Te3 -7.888; MgTe -2.151; LuN -4.007.
ΔE = 3×(-2.151) + 2×(-4.007) − 1×(-4.535) − 1×(-7.888) ≈ -2.04 ± 0.3 eV

2 AlBr3 + Ga2S3 → Al2S3 + 2 GaBr3
Formation energies (eV): AlBr3 -5.15; Ga2S3 -4.34; Al2S3 -6.61; GaBr3 -3.87.
ΔE = 1×(-6.61) + 2×(-3.87) − 2×(-5.15) − 1×(-4.34) = 0.29 ± 0.3 eV